Crystal structures (computed, ±0.7 kcal/mol per atom)

### Ba2CaCu2CeGd2Ti2O14
Space group P4mm (No. 99), 24 atoms in the conventional cell
Cell: a = 3.862 Å, c = 20.390 Å
Ba ×1 at 0.0000 0.0000 0.7548
Ba ×1 at 0.5000 0.5000 0.2412
Ca ×1 at 0.0000 0.0000 0.5666
Ce ×1 at 0.5000 0.5000 0.0591
Gd ×1 at 0.5000 0.5000 0.4399
Gd ×1 at 0.0000 0.0000 0.9338
Ti ×1 at 0.5000 0.5000 0.6484
Ti ×1 at 0.0000 0.0000 0.3527
Cu ×1 at 0.5000 0.5000 0.8527
Cu ×1 at 0.0000 0.0000 0.1443
O ×1 at 0.5000 0.5000 0.7384
O ×1 at 0.0000 0.0000 0.2628
O ×2 at 0.0000 0.5000 0.6405
O ×2 at 0.5000 0.0000 0.3621
O ×1 at 0.5000 0.5000 0.5430
O ×1 at 0.0000 0.0000 0.4538
O ×2 at 0.0000 0.5000 0.0021
O ×2 at 0.0000 0.5000 0.8628
O ×2 at 0.5000 0.0000 0.1369
Volume 304.1 Å³ per formula unit, formation energy -1716 kcal/mol

---

### BaCaCeGeO6
Space group F-43m (No. 216), 40 atoms in the conventional cell
Cell: a = 8.162 Å
Ba ×4 at 0.0000 0.0000 0.0000
Ca ×4 at 0.0000 0.0000 0.5000
Ce ×4 at 0.2500 0.7500 0.2500
Ge ×4 at 0.7500 0.2500 0.7500
O ×24 at 0.0181 0.7500 0.7500
Volume 135.9 Å³ per formula unit, formation energy -688 kcal/mol

---

### BaCaCeHfO6
Space group C2/c (No. 15), 40 atoms in the conventional cell
Cell: a = 8.365 Å, b = 8.332 Å, c = 8.461 Å, β = 90.14 °
Ba ×4 at 0.0000 0.4862 0.7500
Ca ×4 at 0.0000 0.9837 0.7500
Ce ×4 at 0.2500 0.2500 0.0000
Hf ×4 at 0.2500 0.7500 0.0000
O ×8 at 0.0096 0.8041 0.0574
O ×8 at 0.8004 0.5073 0.5008
O ×8 at 0.1924 0.7715 0.7589
Volume 147.4 Å³ per formula unit, formation energy -822 kcal/mol